# Relaxed crystal structures (computed, ±6 kJ/mol per atom)

### Na2TbCPO7
Space group P2_1/m (No. 11), 24 atoms in the conventional cell
Cell: a = 5.007 Å, b = 6.951 Å, c = 9.358 Å, β = 90.76 °
Na ×4 at 0.7644 0.4880 0.7950
Tb ×2 at 0.2283 0.7500 0.6206
P ×2 at 0.3020 0.2500 0.5899
C ×2 at 0.2640 0.7500 0.9139
O ×2 at 0.7097 0.2500 0.9535
O ×2 at 0.0339 0.7500 0.8484
O ×2 at 0.4687 0.7500 0.8283
O ×4 at 0.1764 0.0694 0.6530
O ×2 at 0.7451 0.7500 0.5752
O ×2 at 0.6076 0.2500 0.6115
Volume 162.9 Å³ per formula unit, formation energy -3041 kJ/mol

### Ce8Pd24Pb
Space group Pm-3m (No. 221), 33 atoms in the conventional cell
Cell: a = 8.425 Å
Ce ×8 at 0.2498 0.2498 0.2498
Pd ×12 at 0.2689 0.5000 0.0000
Pd ×6 at 0.2561 0.5000 0.5000
Pd ×6 at 0.3198 0.0000 0.0000
Pb ×1 at 0.0000 0.0000 0.0000
Volume 598.1 Å³ per formula unit, formation energy -2775 kJ/mol

### K2AgVF6
Space group Fm-3m (No. 225), 40 atoms in the conventional cell
Cell: a = 8.551 Å
K ×8 at 0.7500 0.2500 0.7500
V ×4 at 0.0000 0.0000 0.0000
Ag ×4 at 0.5000 0.5000 0.5000
F ×24 at 0.5000 0.5000 0.2248
Volume 156.3 Å³ per formula unit, formation energy -2654 kJ/mol

### PuWB4
Space group Pbam (No. 55), 24 atoms in the conventional cell
Cell: a = 6.007 Å, b = 11.623 Å, c = 3.617 Å
Pu ×4 at 0.1262 0.8495 0.0000
B ×4 at 0.2881 0.6870 0.5000
B ×4 at 0.3665 0.5322 0.5000
B ×4 at 0.3850 0.9527 0.5000
B ×4 at 0.4753 0.8069 0.5000
W ×4 at 0.1313 0.5859 0.0000
Volume 63.1 Å³ per formula unit, formation energy -329 kJ/mol